Crystal structures (calculated, from a machine-learned potential, ±0.7 kcal/mol per atom)

### K11Mn4O16
Space group I-42m (No. 121), 62 atoms in the conventional cell
Cell: a = 7.679 Å, c = 18.085 Å
K ×8 at 0.1654 0.1654 0.8942
K ×4 at 0.0000 0.5000 0.7500
K ×4 at 0.5000 0.0000 0.0000
K ×4 at 0.5000 0.5000 0.7897
K ×2 at 0.5000 0.5000 0.0000
Mn ×8 at 0.7624 0.7624 0.6173
O ×8 at 0.6806 0.6806 0.5389
O ×8 at 0.3344 0.3344 0.6906
O ×16 at 0.7227 0.9788 0.6195
Volume 533.2 Å³ per formula unit, formation energy -1290 kcal/mol

### K3MnO3
Space group P2_1/c (No. 14), 28 atoms in the conventional cell
Cell: a = 6.582 Å, b = 11.389 Å, c = 6.704 Å, β = 96.30 °
K ×4 at 0.1520 0.0128 0.3581
K ×4 at 0.0289 0.7904 0.0030
K ×4 at 0.5209 0.2747 0.0765
Mn ×4 at 0.6575 0.5044 0.6599
O ×4 at 0.6129 0.0732 0.9005
O ×4 at 0.1994 0.1299 0.7189
O ×4 at 0.7731 0.1194 0.3090
Volume 124.9 Å³ per formula unit, formation energy -278 kcal/mol

### KMnO2
Space group P2_1/m (No. 11), 48 atoms in the conventional cell
Cell: a = 6.219 Å, b = 11.291 Å, c = 9.996 Å, β = 94.41 °
K ×2 at 0.3334 0.7500 0.0771
K ×4 at 0.3141 0.4651 0.0873
K ×2 at 0.5758 0.7500 0.6790
K ×4 at 0.5627 0.1063 0.6152
Mn ×4 at 0.8640 0.5010 0.2309
Mn ×2 at 0.8590 0.7500 0.2213
Mn ×2 at 0.8799 0.2500 0.2280
Mn ×4 at 0.9854 0.8749 0.5110
O ×2 at 0.8125 0.2500 0.4453
O ×4 at 0.9222 0.6224 0.7280
O ×4 at 0.6940 0.3724 0.1572
O ×4 at 0.6657 0.6214 0.1687
O ×4 at 0.0691 0.8737 0.2364
O ×2 at 0.2050 0.2500 0.5551
O ×4 at 0.8071 0.0019 0.4427
Volume 58.3 Å³ per formula unit, formation energy -183 kcal/mol

### KMn4O8
Space group P1 (No. 1), 13 atoms in the conventional cell
Cell: a = 4.637 Å, b = 5.265 Å, c = 6.986 Å, α = 86.94 °, β = 83.61 °, γ = 65.77 °
K ×1 at 0.8595 0.4337 0.4273
Mn ×1 at 0.0381 0.8705 0.8733
Mn ×1 at 0.5098 0.0026 0.6720
Mn ×1 at 0.7531 0.4061 0.9684
Mn ×1 at 0.4702 0.0630 0.1625
O ×1 at 0.0877 0.0842 0.1001
O ×1 at 0.4814 0.9804 0.4069
O ×1 at 0.4749 0.4063 0.1828
O ×1 at 0.0698 0.1978 0.7506
O ×1 at 0.9408 0.7861 0.6504
O ×1 at 0.6046 0.1295 0.9025
O ×1 at 0.8610 0.6716 0.0566
O ×1 at 0.4626 0.6599 0.8150
Volume 154.5 Å³ per formula unit, formation energy -514 kcal/mol

### KMn4O8
Space group I4/m (No. 87), 26 atoms in the conventional cell
Cell: a = 9.715 Å, c = 2.887 Å
K ×2 at 0.5000 0.5000 0.0000
Mn ×8 at 0.8333 0.3491 0.0000
O ×8 at 0.0427 0.6658 0.5000
O ×8 at 0.7003 0.3471 0.5000
Volume 136.2 Å³ per formula unit, formation energy -595 kcal/mol

### KMn2O4
Space group P2_1/m (No. 11), 14 atoms in the conventional cell
Cell: a = 2.974 Å, b = 12.483 Å, c = 5.012 Å, β = 93.22 °
K ×2 at 0.4614 0.2500 0.8350
Mn ×2 at 0.0000 0.0000 0.0000
Mn ×2 at 0.5000 0.5000 0.5000
O ×4 at 0.9526 0.4170 0.6857
O ×4 at 0.4891 0.5777 0.8409
Volume 92.9 Å³ per formula unit, formation energy -319 kcal/mol